Solid-state reactions, energies at 0 K (computed, machine-learned potential)

6 CsCl + Al2O3 -> 3 Cs2O + 2 AlCl3   19.79 ± 0.3 eV
6 LiF + La2S3 -> 3 Li2S + 2 LaF3   1.35 ± 0.4 eV
3 Cs2Te + 2 LuBr3 -> 6 CsBr + Lu2Te3   -5.82 ± 0.5 eV
2 AgF + CaSe -> Ag2Se + CaF2   -4.35 ± 0.18 eV
3 MgS + 2 LuI3 -> 3 MgI2 + Lu2S3   -1.08 ± 0.3 eV
2 NaCl + K2O -> Na2O + 2 KCl   -1.16 ± 0.12 eV


CsCl polymorphs (±1.3 kJ/mol)

1) Pm-3m, 67.4 Å³ per formula unit, energy above the lowest 0.0 kJ/mol; a = 4.070 Å
   Cs (0.500, 0.500, 0.500): 8 Cl at 3.52 Å
   Cl (0.000, 0.000, 0.000): 8 Cs at 3.52 Å
2) Fm-3m, 82.0 Å³ per formula unit, energy above the lowest 2.4 kJ/mol; a = 6.895 Å
   Cs (0.500, 0.500, 0.000): 6 Cl at 3.45 Å
   Cl (0.000, 0.500, 0.000): 6 Cs at 3.45 Å


Solid-state reactions, energies at 0 K

2 CsCl + PtCl2 → Cs2PtCl4   -54 ± 5 kJ/mol
Fe2O3 + 5 Cs2O → 2 Cs5FeO4   -382 ± 30 kJ/mol
3 MoO2 + 2 CdO → Cd2Mo3O8   59 ± 20 kJ/mol
2 SnS2 + Tl2S → Tl2Sn2S5   -22 ± 20 kJ/mol


Crystal structure (±3 kJ/mol per atom)

### CsNa2Fe3P4ClO14
Space group C2/c (No. 15), 100 atoms in the conventional cell
Cell: a = 20.748 Å, b = 5.200 Å, c = 13.691 Å, β = 118.79 °
Cs ×4 at 0.0000 0.5000 0.5000; neighbours 16 O at 3.15–4.00 Å, 2 Cl at 3.43 Å
Na ×8 at 0.7208 0.9669 0.6509; neighbours 6 O at 2.34–2.66 Å
Fe ×8 at 0.8460 0.5120 0.6574; neighbours 5 O at 2.05–2.18 Å, 1 Cl at 2.83 Å
Fe ×4 at 0.0000 0.9380 0.7500; neighbours 4 O at 1.94–2.28 Å, 2 Cl at 2.48–2.72 Å
P ×8 at 0.8417 0.0225 0.5078; neighbours 4 O at 1.50–1.61 Å
P ×8 at 0.6194 0.4881 0.6741; neighbours 4 O at 1.51–1.61 Å
Cl ×4 at 0.0000 0.4619 0.7500; neighbours 4 Fe at 2.48–2.83 Å, 2 Cs at 3.43 Å
O ×8 at 0.0405 0.9969 0.6503; neighbours 1 P at 1.51 Å, 1 Fe at 1.94 Å, 2 Cs at 3.15–3.18 Å
O ×8 at 0.3921 0.4711 0.4496; neighbours 2 P at 1.61 Å, 2 Cs at 3.16–3.40 Å
O ×8 at 0.8451 0.7260 0.7869; neighbours 1 P at 1.52 Å, 1 Fe at 2.10 Å, 2 Na at 2.35–2.66 Å, 1 Cs at 3.34 Å
O ×8 at 0.8817 0.8697 0.6155; neighbours 1 P at 1.52 Å, 2 Fe at 2.18–2.28 Å, 1 Cs at 4.00 Å
O ×8 at 0.8429 0.3111 0.5267; neighbours 1 P at 1.52 Å, 1 Fe at 2.05 Å, 1 Na at 2.43 Å, 1 Cs at 3.59 Å
O ×8 at 0.6679 0.7046 0.7461; neighbours 1 P at 1.52 Å, 1 Fe at 2.18 Å, 2 Na at 2.39–2.48 Å, 1 Cs at 3.81 Å
O ×8 at 0.7327 0.5824 0.5728; neighbours 1 P at 1.50 Å, 1 Fe at 2.09 Å, 1 Na at 2.34 Å
Volume 323.6 Å³ per formula unit, formation energy -5638 kJ/mol